## Polymorphs of Mg14CrMn (computed, ±7 meV/atom)

a) Amm2, 345.4 Å³ per formula unit, relative energy 0 meV/atom; a = 10.095 Å, b = 6.288 Å, c = 10.882 Å
   Mg: 8 to 12 Mg at 3.05–3.21 Å, 0 to 2 Mn at 3.02–3.16 Å, 0 to 2 Cr at 3.01–3.16 Å
   Mn: 10 Mg at 3.02–3.16 Å, 2 Cr at 3.14 Å
   Cr: 10 Mg at 3.01–3.16 Å, 2 Mn at 3.14 Å

b) P-6m2, 344.6 Å³ per formula unit, relative energy 0 meV/atom; a = 6.287 Å, c = 10.067 Å
   Mg: 10 to 12 Mg at 3.06–3.23 Å, 0 to 2 Mn at 3.08–3.14 Å, 0 to 2 Cr at 3.07–3.14 Å
   Mn: 12 Mg at 3.08–3.14 Å
   Cr: 12 Mg at 3.07–3.14 Å